# Crystal structures (computed, ±0.05 eV/atom)

KNiSbO4
Space group Cm (No. 8), 14 atoms in the conventional cell
Cell: a = 12.323 Å, b = 3.092 Å, c = 5.207 Å, β = 93.24 °
K ×2 at 0.7508 0.5000 0.4164; neighbours 6 O at 2.61–2.87 Å
Ni ×2 at 0.5026 0.0000 0.5020; neighbours 6 O at 2.05–2.10 Å
Sb ×2 at 0.9992 0.0000 0.9979; neighbours 6 O at 1.93–2.06 Å
O ×2 at 0.9198 0.0000 0.3079; neighbours 1 Sb at 1.93 Å, 2 Ni at 2.08 Å, 2 K at 2.68 Å
O ×2 at 0.9133 0.5000 0.8344; neighbours 2 Sb at 2.03 Å, 1 Ni at 2.10 Å, 1 K at 2.87 Å
O ×2 at 0.5873 0.0000 0.1662; neighbours 2 Sb at 2.06 Å, 1 Ni at 2.09 Å, 2 K at 2.80 Å
O ×2 at 0.5810 0.5000 0.6933; neighbours 1 Sb at 1.93 Å, 2 Ni at 2.05 Å, 1 K at 2.61 Å
Volume 99.0 Å³ per formula unit, formation energy −1.657 eV/atom

SrEuFeZrO6
Space group F-43m (No. 216), 40 atoms in the conventional cell
Cell: a = 7.989 Å
Sr ×4 at 0.0000 0.5000 0.0000; neighbours 12 O at 2.82 Å
Eu ×4 at 0.0000 0.0000 0.0000; neighbours 12 O at 2.82 Å
Zr ×4 at 0.7500 0.2500 0.7500; neighbours 6 O at 2.04 Å
Fe ×4 at 0.2500 0.7500 0.2500; neighbours 6 O at 1.96 Å
O ×24 at 0.9952 0.2500 0.2500; neighbours 1 Fe at 1.96 Å, 1 Zr at 2.04 Å, 2 Eu at 2.82 Å, 2 Sr at 2.82 Å
Volume 127.5 Å³ per formula unit, formation energy −2.940 eV/atom
Same arrangement of atoms: SrZnEuWO6, KLaZrTiO6, KSrPrNbO6, BaCaTbNbO6

Na11Mn13O32
Space group Cm (No. 8), 112 atoms in the conventional cell
Cell: a = 10.567 Å, b = 5.849 Å, c = 20.625 Å, β = 104.39 °
Na ×2 at 0.3432 0.0000 0.0315; neighbours 6 O at 2.33–2.35 Å
Na ×2 at 0.4937 0.5000 0.0004; neighbours 4 O at 2.20–2.29 Å
Na ×2 at 0.4718 0.0000 0.3208; neighbours 4 O at 2.08–2.16 Å
Na ×2 at 0.1928 0.5000 0.0629; neighbours 4 O at 2.19–2.31 Å
Na ×2 at 0.2948 0.5000 0.2575; neighbours 4 O at 2.14–2.17 Å
Na ×2 at 0.6633 0.5000 0.5518; neighbours 6 O at 2.17–3.04 Å
Na ×2 at 0.6861 0.0000 0.6581; neighbours 6 O at 2.14–2.31 Å
Na ×2 at 0.5005 0.5000 0.4072; neighbours 6 O at 2.12–2.32 Å
Na ×2 at 0.7160 0.5000 0.7422; neighbours 4 O at 2.08–2.16 Å
Na ×2 at 0.5385 0.0000 0.5134; neighbours 6 O at 2.16–2.89 Å
Na ×2 at 0.8918 0.0000 0.8059; neighbours 4 O at 2.13–2.16 Å
Mn ×2 at 0.2484 0.0000 0.1648; neighbours 6 O at 1.89–2.04 Å
Mn ×4 at 0.4955 0.7533 0.1646; neighbours 6 O at 1.86–1.99 Å
Mn ×2 at 0.6356 0.5000 0.2864; neighbours 6 O at 1.80–1.99 Å
Mn ×4 at 0.4388 0.7467 0.6551; neighbours 6 O at 1.86–1.97 Å
Mn ×4 at 0.2514 0.7511 0.4077; neighbours 6 O at 1.87–1.96 Å
Mn ×2 at 0.3529 0.5000 0.5270; neighbours 6 O at 1.82–1.98 Å
Mn ×4 at 0.6909 0.7467 0.8982; neighbours 6 O at 1.86–1.99 Å
Mn ×2 at 0.5504 0.0000 0.7766; neighbours 6 O at 1.81–1.98 Å
Mn ×2 at 0.9378 0.5000 0.8979; neighbours 6 O at 1.89–2.04 Å
O ×4 at 0.3175 0.7694 0.1192; neighbours 2 Mn at 1.88 Å, 2 Na at 2.19–2.33 Å
O ×2 at 0.5368 0.0000 0.1165; neighbours 2 Mn at 1.86 Å, 2 Na at 2.20–2.34 Å
O ×2 at 0.4352 0.0000 0.2129; neighbours 3 Mn at 1.95–1.98 Å, 1 Na at 2.16 Å
O ×2 at 0.5560 0.5000 0.1151; neighbours 3 Mn at 1.99–2.04 Å, 1 Na at 2.29 Å
O ×4 at 0.4073 0.7184 0.4770; neighbours 2 Mn at 1.82–1.90 Å, 3 Na at 2.16–3.04 Å
O ×4 at 0.1762 0.7891 0.2187; neighbours 3 Mn at 1.94–1.99 Å, 1 Na at 2.14 Å
O ×4 at 0.5957 0.7191 0.3395; neighbours 2 Mn at 1.80–1.89 Å, 2 Na at 2.08–2.30 Å
O ×2 at 0.5028 0.5000 0.6069; neighbours 3 Mn at 1.97–1.98 Å, 1 Na at 2.26 Å
O ×2 at 0.7051 0.5000 0.4539; neighbours 2 Mn at 1.87 Å, 2 Na at 2.14–2.17 Å
O ×2 at 0.2999 0.0000 0.3556; neighbours 3 Mn at 1.95 Å, 1 Na at 2.11 Å
O ×2 at 0.2974 0.5000 0.3618; neighbours 2 Mn at 1.87 Å, 2 Na at 2.12–2.14 Å
O ×2 at 0.4702 0.5000 0.2211; neighbours 3 Mn at 1.92–1.94 Å, 1 Na at 2.17 Å
O ×2 at 0.6951 0.0000 0.4568; neighbours 3 Mn at 1.92–1.96 Å, 1 Na at 2.25 Å
O ×4 at 0.5921 0.7815 0.7231; neighbours 2 Mn at 1.81–1.87 Å, 2 Na at 2.08–2.25 Å
O ×4 at 0.7841 0.1960 0.5861; neighbours 2 Mn at 1.90–1.94 Å, 3 Na at 2.20–2.89 Å
O ×2 at 0.3924 0.5000 0.7016; neighbours 2 Mn at 1.86 Å, 2 Na at 2.14 Å
O ×2 at 0.3870 0.0000 0.7063; neighbours 3 Mn at 1.96–1.97 Å, 1 Na at 2.12 Å
O ×2 at 0.4786 0.0000 0.6080; neighbours 2 Mn at 1.88 Å, 2 Na at 2.18–2.20 Å
O ×2 at 0.7511 0.5000 0.8498; neighbours 3 Mn at 1.95–1.98 Å, 1 Na at 2.16 Å
O ×2 at 0.6493 0.5000 0.9461; neighbours 2 Mn at 1.86 Å, 2 Na at 2.21–2.35 Å
O ×4 at 0.8688 0.2692 0.9434; neighbours 2 Mn at 1.88 Å, 2 Na at 2.20–2.33 Å
O ×4 at 0.5100 0.2107 0.8437; neighbours 3 Mn at 1.94–1.98 Å, 1 Na at 2.13 Å
O ×2 at 0.7159 0.0000 0.8415; neighbours 3 Mn at 1.92–1.95 Å, 1 Na at 2.16 Å
O ×2 at 0.6303 0.0000 0.9475; neighbours 3 Mn at 1.99–2.04 Å, 1 Na at 2.31 Å
Volume 617.3 Å³ per formula unit, formation energy −1.857 eV/atom

Zn3Sb
Space group Cm (No. 8), 8 atoms in the conventional cell
Cell: a = 5.709 Å, b = 6.253 Å, c = 4.421 Å, β = 108.21 °
Zn ×4 at 0.9481 0.2838 0.4848; neighbours 6 Zn at 2.66–3.04 Å, 3 Sb at 2.81–2.95 Å
Zn ×2 at 0.0627 0.5000 0.0299; neighbours 6 Zn at 2.66–3.04 Å, 4 Sb at 2.77–3.13 Å
Sb ×2 at 0.5405 0.5000 0.0011; neighbours 10 Zn at 2.77–3.13 Å
Volume 74.9 Å³ per formula unit, formation energy 0.096 eV/atom

AuIn3
Space group I4/mmm (No. 139), 8 atoms in the conventional cell
Cell: a = 4.480 Å, c = 8.822 Å
In ×4 at 0.0000 0.5000 0.2500; neighbours 8 In at 3.14–3.17 Å, 4 Au at 3.14 Å
In ×2 at 0.0000 0.0000 0.5000; neighbours 8 In at 3.14 Å, 4 Au at 3.17 Å
Au ×2 at 0.0000 0.0000 0.0000; neighbours 12 In at 3.14–3.17 Å
Volume 88.5 Å³ per formula unit, formation energy 0.003 eV/atom
Same arrangement of atoms: Ag3Cd, LiAg3, Zn3Ge, Ac3Y

CdGd2O4
Space group Fd-3m (No. 227), 56 atoms in the conventional cell, origin choice 2
Cell: a = 9.613 Å
Gd ×16 at 0.7500 0.7500 0.0000; neighbours 6 O at 2.31 Å
Cd ×8 at 0.8750 0.8750 0.3750; neighbours 4 O at 2.26 Å
O ×32 at 0.7606 0.9894 0.9894; neighbours 1 Cd at 2.26 Å, 3 Gd at 2.31 Å
Volume 111.1 Å³ per formula unit, formation energy −2.989 eV/atom
Same arrangement of atoms: ZnCr2O4, MgCu2O4, ZnIn2O4, Zn2PdO4

# Crystal structure (±0.03 eV per atom)

CrMo6Se8
Space group R-3 (No. 148), 45 atoms in the conventional cell
Cell: a = 9.490 Å, c = 11.229 Å
Cr ×3 at 0.3333 0.6667 0.6667
Mo ×18 at 0.0210 0.8481 0.3994
Se ×18 at 0.3371 0.0487 0.4148
Se ×6 at 0.0000 0.0000 0.2226
Volume 291.9 Å³ per formula unit, formation energy −8.10 eV per formula unit